Reaction energies between solids at 0 K (computed, from a machine-learned potential)

SbF3 + AsF5 -> SbAsF8   -5 ± 1.7 kcal/mol
2 Bi2O3 + 3 TiO2 -> Bi4Ti3O12   -18 ± 7 kcal/mol